# Relaxed crystal structure (computed, from a machine-learned potential, ±1.2 kcal/mol per atom)

### Y3Cu11Si4
Space group P6_3/mmc (No. 194), 36 atoms in the conventional cell
Cell: a = 8.396 Å, c = 8.555 Å
Y ×6 at 0.1980 0.3960 0.2500; neighbours 5 Si at 2.88–3.09 Å, 10 Cu at 2.94–2.99 Å, 2 Y at 3.41 Å
Cu ×12 at 0.1502 0.3005 0.5905; neighbours 3 Si at 2.58–2.67 Å, 6 Cu at 2.68–2.75 Å, 3 Y at 2.94–2.99 Å
Cu ×6 at 0.5664 0.1327 0.2500; neighbours 2 Si at 2.35 Å, 8 Cu at 2.52–2.68 Å, 2 Y at 2.95 Å
Cu ×4 at 0.3333 0.6667 0.9909; neighbours 3 Si at 2.43 Å, 6 Cu at 2.52–2.75 Å, 3 Y at 2.96 Å
Si ×6 at 0.5000 0.0000 0.0000; neighbours 8 Cu at 2.35–2.67 Å, 4 Y at 3.09 Å
Si ×2 at 0.0000 0.0000 0.2500; neighbours 6 Cu at 2.58 Å, 3 Y at 2.88 Å
Volume 261.1 Å³ per formula unit, formation energy −137 kcal/mol
Same arrangement of atoms: Yb3Cu11Si4, Ca3Mg4Zn11, Lu3Cu11Si4, Sc3Ni11Si4


# Relaxed crystal structures (±0.05 eV/atom)

Y3Cu4Si4
Space group Immm (No. 71), 22 atoms in the conventional cell
Cell: a = 4.114 Å, b = 6.522 Å, c = 13.637 Å
Y ×4 at 0.5000 0.5000 0.8700; neighbours 6 Cu at 2.93–3.01 Å, 8 Si at 2.94–3.47 Å, 5 Y at 3.55–4.11 Å
Y ×2 at 0.0000 0.5000 0.5000; neighbours 6 Si at 2.91–2.95 Å, 8 Cu at 3.32 Å, 6 Y at 3.71–4.11 Å
Cu ×8 at 0.0000 0.8099 0.8314; neighbours 4 Si at 2.44–2.56 Å, 3 Cu at 2.48–3.13 Å, 5 Y at 2.93–3.32 Å
Si ×4 at 0.0000 0.5000 0.7162; neighbours 6 Cu at 2.49–2.56 Å, 5 Y at 2.94–3.47 Å
Si ×4 at 0.0000 0.6844 0.0000; neighbours 1 Si at 2.41 Å, 2 Cu at 2.44 Å, 6 Y at 2.91–2.97 Å
Volume 182.9 Å³ per formula unit, formation energy -0.678 eV/atom

---

Yb3Cu4Si4
Space group Immm (No. 71), 22 atoms in the conventional cell
Cell: a = 4.082 Å, b = 6.499 Å, c = 13.468 Å
Yb ×4 at 0.5000 0.5000 0.8709; neighbours 8 Si at 2.91–3.46 Å, 6 Cu at 2.91–2.98 Å, 5 Yb at 3.48–4.08 Å
Yb ×2 at 0.5000 0.0000 0.0000; neighbours 6 Si at 2.90–2.92 Å, 8 Cu at 3.30 Å, 6 Yb at 3.69–4.08 Å
Cu ×8 at 0.0000 0.8089 0.8306; neighbours 4 Si at 2.42–2.52 Å, 3 Cu at 2.48–3.08 Å, 5 Yb at 2.91–3.30 Å
Si ×4 at 0.0000 0.5000 0.7169; neighbours 6 Cu at 2.47–2.52 Å, 5 Yb at 2.91–3.46 Å
Si ×4 at 0.0000 0.6834 0.0000; neighbours 1 Si at 2.38 Å, 2 Cu at 2.42 Å, 6 Yb at 2.90–2.93 Å
Volume 178.6 Å³ per formula unit, formation energy -0.483 eV/atom

---

ZrCuSi
Space group Pnma (No. 62), 12 atoms in the conventional cell
Cell: a = 6.486 Å, b = 3.906 Å, c = 7.262 Å
Zr ×4 at 0.5101 0.7500 0.6937; neighbours 6 Si at 2.76–3.32 Å, 6 Cu at 2.82–2.98 Å, 6 Zr at 3.34–3.91 Å
Cu ×4 at 0.8307 0.2500 0.5755; neighbours 4 Si at 2.36–2.54 Å, 6 Zr at 2.82–2.98 Å, 2 Cu at 3.14 Å
Si ×4 at 0.2786 0.7500 0.1014; neighbours 4 Cu at 2.36–2.54 Å, 6 Zr at 2.76–3.32 Å
Volume 46.0 Å³ per formula unit, formation energy -0.693 eV/atom

---

Zr3Cu4Si2
Space group P-62m (No. 189), 9 atoms in the conventional cell
Cell: a = 6.345 Å, c = 3.956 Å
Zr ×3 at 0.0000 0.5880 0.5000; neighbours 8 Cu at 2.61–3.73 Å, 4 Si at 2.75 Å, 6 Zr at 3.32–3.96 Å
Cu ×1 at 0.0000 0.0000 0.5000; neighbours 6 Cu at 2.52 Å, 6 Zr at 2.61–3.73 Å
Cu ×3 at 0.2470 0.0000 0.0000; neighbours 2 Si at 2.44 Å, 4 Cu at 2.52–2.71 Å, 6 Zr at 2.93–3.02 Å
Si ×2 at 0.6667 0.3333 0.0000; neighbours 3 Cu at 2.44 Å, 6 Zr at 2.75 Å
Volume 137.9 Å³ per formula unit, formation energy -0.545 eV/atom
Same arrangement of atoms: Zr3Cu4Ge2

---

SmCu6
Space group Pnma (No. 62), 28 atoms in the conventional cell
Cell: a = 8.020 Å, b = 5.004 Å, c = 10.072 Å
Sm ×4 at 0.2405 0.2500 0.0645; neighbours 19 Cu at 2.86–3.35 Å, 2 Sm at 4.78 Å
Cu ×4 at 0.3547 0.2500 0.3568; neighbours 10 Cu at 2.49–3.04 Å, 4 Sm at 3.08–3.35 Å
Cu ×4 at 0.6834 0.2500 0.7452; neighbours 9 Cu at 2.45–2.72 Å, 3 Sm at 3.15–3.21 Å
Cu ×4 at 0.9392 0.2500 0.9051; neighbours 10 Cu at 2.48–3.30 Å, 3 Sm at 2.90 Å
Cu ×4 at 0.5983 0.2500 0.9839; neighbours 9 Cu at 2.44–2.98 Å, 3 Sm at 2.86–2.98 Å
Cu ×8 at 0.0647 0.0053 0.3085; neighbours 9 Cu at 2.44–2.67 Å, 3 Sm at 3.09–3.27 Å
Volume 101.0 Å³ per formula unit, formation energy -0.138 eV/atom

---

SmCu2
Space group Imma (No. 74), 12 atoms in the conventional cell
Cell: a = 4.363 Å, b = 6.873 Å, c = 7.337 Å
Sm ×4 at 0.0000 0.7500 0.4576; neighbours 12 Cu at 2.98–3.15 Å, 8 Sm at 3.49–4.81 Å
Cu ×8 at 0.5000 0.0542 0.3349; neighbours 4 Cu at 2.51–2.69 Å, 6 Sm at 2.98–3.15 Å
Volume 55.0 Å³ per formula unit, formation energy -0.224 eV/atom

---

SmCu5
Space group P6/mmm (No. 191), 6 atoms in the conventional cell
Cell: a = 5.062 Å, c = 4.075 Å
Sm ×1 at 0.0000 0.0000 0.0000; neighbours 18 Cu at 2.92–3.25 Å, 2 Sm at 4.07 Å
Cu ×2 at 0.3333 0.6667 0.0000; neighbours 9 Cu at 2.51–2.92 Å, 3 Sm at 2.92 Å
Cu ×3 at 0.5000 0.0000 0.5000; neighbours 8 Cu at 2.51–2.53 Å, 4 Sm at 3.25 Å
Volume 90.4 Å³ per formula unit, formation energy -0.164 eV/atom
Same arrangement of atoms: TbNi5, TbRh5, SrAg5, CaCu5

---

Sm3Cu4Sn4
Space group Immm (No. 71), 22 atoms in the conventional cell
Cell: a = 4.480 Å, b = 6.930 Å, c = 14.735 Å
Sm ×4 at 0.5000 0.0000 0.8676; neighbours 8 Sn at 3.16–3.68 Å, 6 Cu at 3.17–3.20 Å, 5 Sm at 3.90–4.48 Å
Sm ×2 at 0.0000 0.0000 0.5000; neighbours 6 Sn at 3.06–3.19 Å, 8 Cu at 3.59 Å, 6 Sm at 3.98–4.48 Å
Cu ×8 at 0.0000 0.3142 0.8310; neighbours 1 Cu at 2.57 Å, 4 Sn at 2.61–2.76 Å, 5 Sm at 3.17–3.59 Å
Sn ×4 at 0.0000 0.0000 0.7162; neighbours 6 Cu at 2.68–2.76 Å, 5 Sm at 3.16–3.68 Å
Sn ×4 at 0.5000 0.7001 0.5000; neighbours 2 Cu at 2.61 Å, 1 Sn at 2.77 Å, 6 Sm at 3.06–3.28 Å
Volume 228.7 Å³ per formula unit, formation energy -0.661 eV/atom